Crystal structures (computed, ±5 kJ/mol per atom)

### BaMgTiF7
Space group P2_1/c (No. 14), 40 atoms in the conventional cell
Cell: a = 5.600 Å, b = 9.815 Å, c = 9.500 Å, β = 92.97 °
Ba ×4 at 0.2328 0.3177 0.0011; neighbours 12 F at 2.60–3.18 Å
Mg ×4 at 0.8082 0.3948 0.6894; neighbours 6 F at 1.89–2.07 Å
Ti ×4 at 0.3066 0.6103 0.6887; neighbours 6 F at 1.87–2.02 Å
F ×4 at 0.3779 0.4496 0.3751; neighbours 1 Mg at 1.93 Å, 1 Ti at 1.99 Å, 1 Ba at 3.01 Å
F ×4 at 0.1256 0.0547 0.1265; neighbours 1 Mg at 1.97 Å, 1 Ti at 1.98 Å, 1 Ba at 2.92 Å
F ×4 at 0.0217 0.7159 0.7500; neighbours 1 Ti at 2.01 Å, 1 Mg at 2.07 Å, 2 Ba at 2.84–2.89 Å
F ×4 at 0.6095 0.4562 0.1309; neighbours 1 Ti at 1.87 Å, 2 Ba at 2.72–2.75 Å
F ×4 at 0.2453 0.8088 0.0024; neighbours 1 Ti at 1.95 Å, 1 Mg at 2.02 Å, 2 Ba at 2.95–3.18 Å
F ×4 at 0.4726 0.7846 0.7496; neighbours 1 Ti at 2.02 Å, 1 Mg at 2.02 Å, 2 Ba at 2.98 Å
F ×4 at 0.1083 0.9607 0.6276; neighbours 1 Mg at 1.89 Å, 2 Ba at 2.60–2.62 Å
Volume 130.4 Å³ per formula unit, formation energy -3751 kJ/mol

---

### KCo2Se2
Space group I4/mmm (No. 139), 10 atoms in the conventional cell
Cell: a = 3.825 Å, c = 13.991 Å
K ×2 at 0.0000 0.0000 0.0000; neighbours 8 Se at 3.35 Å
Co ×4 at 0.0000 0.5000 0.7500; neighbours 4 Se at 2.44 Å
Se ×4 at 0.5000 0.5000 0.8586; neighbours 4 Co at 2.44 Å, 4 K at 3.35 Å
Volume 102.3 Å³ per formula unit, formation energy -293 kJ/mol

---

### Ta2ReZn
Space group Fm-3m (No. 225), 16 atoms in the conventional cell
Cell: a = 6.365 Å
Ta ×8 at 0.2500 0.7500 0.7500; neighbours 4 Zn at 2.76 Å, 4 Re at 2.76 Å, 6 Ta at 3.18 Å
Zn ×4 at 0.5000 0.0000 0.5000; neighbours 8 Ta at 2.76 Å, 6 Re at 3.18 Å
Re ×4 at 0.5000 0.5000 0.5000; neighbours 8 Ta at 2.76 Å, 6 Zn at 3.18 Å
Volume 64.5 Å³ per formula unit, formation energy -14 kJ/mol
Same arrangement of atoms: SrYbEu2, LiScPd2, Sc2IrCu, Sc2CdIn